Crystal structure (calculated, from a machine-learned potential, ±0.7 kcal/mol per atom)

CsMg14BiO16
Space group P1 (No. 1), 32 atoms in the conventional cell
Cell: a = 3.962 Å, b = 9.536 Å, c = 9.677 Å, α = 91.35 °, β = 90.94 °, γ = 90.86 °
Cs ×1 at 0.0163 0.9831 0.9771; neighbours 10 O at 2.62–3.97 Å
Mg ×1 at 0.0014 0.4949 0.9876; neighbours 6 O at 1.98–2.26 Å
Mg ×1 at 0.0019 0.9801 0.4930; neighbours 6 O at 1.99–2.53 Å
Mg ×1 at 0.5063 0.7006 0.9656; neighbours 4 O at 2.01–2.04 Å
Mg ×1 at 0.5156 0.2737 0.9792; neighbours 5 O at 1.98–2.14 Å
Mg ×1 at 0.4960 0.7385 0.4785; neighbours 5 O at 2.02–2.53 Å
Mg ×1 at 0.4860 0.2168 0.5076; neighbours 5 O at 2.00–2.44 Å
Mg ×1 at 0.5060 0.9750 0.6988; neighbours 4 O at 2.02 Å
Mg ×1 at 0.4934 0.4736 0.7479; neighbours 5 O at 2.00–2.41 Å
Mg ×1 at 0.5147 0.9779 0.2747; neighbours 5 O at 1.98–2.20 Å
Mg ×1 at 0.4886 0.5067 0.2096; neighbours 5 O at 1.98–2.34 Å
Mg ×1 at 0.0041 0.7164 0.7178; neighbours 4 O at 2.03–2.15 Å
Mg ×1 at 0.9992 0.2320 0.7470; neighbours 5 O at 2.00–2.35 Å
Mg ×1 at 1.0000 0.7431 0.2261; neighbours 5 O at 2.01–2.30 Å
Mg ×1 at 0.0578 0.1997 0.1956; neighbours 5 O at 2.07–2.28 Å
Bi ×1 at 0.0176 0.4585 0.4527; neighbours 5 O at 2.14–2.56 Å
O ×1 at 0.0070 0.0164 0.7049; neighbours 4 Mg at 2.02–2.09 Å, 1 Cs at 2.66 Å
O ×1 at 0.9929 0.5120 0.7730; neighbours 4 Mg at 2.02–2.09 Å
O ×1 at 0.0144 0.9791 0.2811; neighbours 5 Mg at 1.98–2.30 Å, 1 Cs at 2.94 Å
O ×1 at 0.9869 0.5264 0.2194; neighbours 4 Mg at 1.98–2.26 Å, 1 Bi at 2.36 Å
O ×1 at 0.5046 0.7784 0.7748; neighbours 4 Mg at 2.01–2.15 Å, 2 Cs at 3.37–3.38 Å
O ×1 at 0.5001 0.2561 0.7582; neighbours 5 Mg at 2.00–2.44 Å, 2 Cs at 3.90–3.97 Å
O ×1 at 0.5007 0.7468 0.2655; neighbours 5 Mg at 2.01–2.34 Å
O ×1 at 0.3861 0.3334 0.3339; neighbours 3 Mg at 2.07–2.22 Å, 1 Bi at 2.22 Å
O ×1 at 0.5336 0.1363 0.1375; neighbours 4 Mg at 2.04–2.21 Å, 2 Cs at 2.88–2.91 Å
O ×1 at 0.5019 0.4934 0.9962; neighbours 6 Mg at 1.98–2.41 Å
O ×1 at 0.5028 0.0039 0.4914; neighbours 6 Mg at 1.99–2.53 Å
O ×1 at 0.4617 0.5436 0.5551; neighbours 2 Mg at 2.00–2.02 Å, 2 Bi at 2.14–2.56 Å
O ×1 at 0.0078 0.7121 0.0129; neighbours 4 Mg at 2.03–2.08 Å, 1 Cs at 2.62 Å
O ×1 at 0.0154 0.2815 0.9856; neighbours 5 Mg at 1.98–2.35 Å, 1 Cs at 2.84 Å
O ×1 at 0.9953 0.7675 0.5157; neighbours 4 Mg at 2.02–2.04 Å
O ×1 at 0.9842 0.2428 0.5359; neighbours 4 Mg at 2.00–2.53 Å, 1 Bi at 2.23 Å
Volume 365.4 Å³ per formula unit, formation energy -1928 kcal/mol


Crystal structure (±3 kJ/mol per atom)

### LiMn2C4O12
Space group P1 (No. 1), 19 atoms in the conventional cell
Cell: a = 5.172 Å, b = 6.474 Å, c = 7.375 Å, α = 85.82 °, β = 87.36 °, γ = 68.90 °
Li ×1 at 0.2572 0.4293 0.1265
Mn ×1 at 0.5934 0.5367 0.5416
Mn ×1 at 0.8886 0.9744 0.9984
C ×1 at 0.2935 0.6560 0.7867
C ×1 at 0.9380 0.1679 0.7308
C ×1 at 0.7695 0.8369 0.2762
C ×1 at 0.7356 0.3484 0.2047
O ×1 at 0.1405 0.6870 0.9322
O ×1 at 0.7444 0.0853 0.7605
O ×1 at 0.2029 0.6647 0.6275
O ×1 at 0.5585 0.5994 0.7943
O ×1 at 0.1204 0.1074 0.8579
O ×1 at 0.9446 0.2971 0.5966
O ×1 at 0.6927 0.7901 0.4296
O ×1 at 0.9911 0.8886 0.2457
O ×1 at 0.5288 0.4388 0.3170
O ×1 at 0.9658 0.3578 0.2124
O ×1 at 0.6423 0.8491 0.1248
O ×1 at 0.6557 0.2507 0.0781
Volume 229.7 Å³ per formula unit, formation energy -2892 kJ/mol